Crystal structures (calculated, ±0.05 eV/atom)

SrEuGe4O12
Space group P4/mmm (No. 123), 18 atoms in the conventional cell
Cell: a = 5.194 Å, c = 7.579 Å
Sr ×1; neighbours 12 O at 2.60–2.76 Å
Eu ×1; neighbours 12 O at 2.52–2.60 Å
Ge ×4; neighbours 6 O at 1.80–1.99 Å
O ×8; neighbours 2 Ge at 1.85 Å, 1 Eu at 2.52 Å, 1 Sr at 2.76 Å
O ×2; neighbours 2 Ge at 1.99 Å, 2 Eu at 2.60 Å
O ×2; neighbours 2 Ge at 1.80 Å, 2 Sr at 2.60 Å
Volume 204.4 Å³ per formula unit, formation energy −1.840 eV/atom
Same arrangement of atoms: KNaSb4O12, NaPrTi4O12, EuDyV4O12, BaCaNi4O12

---

TbEu2GeO6
Space group Fm-3m (No. 225), 40 atoms in the conventional cell
Cell: a = 8.001 Å
Tb ×4; neighbours 6 O at 2.12 Å
Eu ×8; neighbours 12 O at 2.83 Å
Ge ×4; neighbours 6 O at 1.88 Å
O ×24; neighbours 1 Ge at 1.88 Å, 1 Tb at 2.12 Å, 4 Eu at 2.83 Å
Volume 128.0 Å³ per formula unit, formation energy −2.990 eV/atom
Same arrangement of atoms: Cs2NaHoCl6, ZnLu2TiO6, Cs2NaYCl6, Cs2HgAsBr6

---

EuPd2Ge
Space group Pnma (No. 62), 16 atoms in the conventional cell
Cell: a = 7.551 Å, b = 6.966 Å, c = 5.755 Å
Eu ×4; neighbours 10 Pd at 3.00–3.57 Å, 5 Ge at 3.07–3.79 Å, 4 Eu at 3.84–4.00 Å
Ge ×4; neighbours 6 Pd at 2.54–2.63 Å, 5 Eu at 3.07–3.79 Å
Pd ×8; neighbours 3 Ge at 2.54–2.63 Å, 4 Pd at 2.72–3.22 Å, 5 Eu at 3.00–3.57 Å
Volume 75.7 Å³ per formula unit, formation energy −0.800 eV/atom